## Crystal structures (calculated, ±0.04 eV/atom)

### Cs2TeCl6
Space group Fm-3m (No. 225), 36 atoms in the conventional cell
Cell: a = 10.299 Å
Cs ×8 at 0.7500 0.2500 0.2500; neighbours 12 Cl at 3.64 Å
Te ×4 at 0.5000 0.0000 0.5000; neighbours 6 Cl at 2.53 Å
Cl ×24 at 0.5000 0.5000 0.7542; neighbours 1 Te at 2.53 Å, 4 Cs at 3.64 Å
Volume 273.1 Å³ per formula unit, formation energy -1.509 eV/atom
Same arrangement of atoms: Ca2FeH6, Cs2WBr6, Cs2SnCl6, Rb2TcI6

### Cs2ThCl6
Space group P-3m1 (No. 164), 9 atoms in the conventional cell
Cell: a = 7.505 Å, c = 5.955 Å
Cs ×2 at 0.6667 0.3333 0.2634; neighbours 12 Cl at 3.60–3.75 Å
Th ×1 at 0.0000 0.0000 0.0000; neighbours 6 Cl at 2.67 Å
Cl ×6 at 0.8282 0.1718 0.7544; neighbours 1 Th at 2.67 Å, 4 Cs at 3.60–3.75 Å
Volume 290.5 Å³ per formula unit, formation energy -2.493 eV/atom
Same arrangement of atoms: K2TiF6, K2PtF6, Rb2ZrF6, K2SnF6

### CsTi2Cl7
Space group P2/c (No. 13), 20 atoms in the conventional cell
Cell: a = 6.901 Å, b = 6.192 Å, c = 11.938 Å, β = 92.42 °
Cs ×2 at 0.5000 0.6242 0.2500; neighbours 12 Cl at 3.55–3.67 Å
Ti ×4 at 0.0730 0.2409 0.4316; neighbours 6 Cl at 2.26–2.49 Å
Cl ×4 at 0.3634 0.1236 0.3760; neighbours 1 Ti at 2.26 Å, 2 Cs at 3.58 Å
Cl ×2 at 0.0000 0.5776 0.7500; neighbours 2 Ti at 2.47 Å, 2 Cs at 3.67 Å
Cl ×4 at 0.1169 0.9251 0.1175; neighbours 2 Ti at 2.41–2.45 Å, 1 Cs at 3.55 Å
Cl ×4 at 0.2242 0.4180 0.0032; neighbours 2 Ti at 2.48 Å, 2 Cs at 3.65–3.67 Å
Volume 254.8 Å³ per formula unit, formation energy -2.026 eV/atom

### Cs3Ti2Cl9
Space group P6_3/mmc (No. 194), 28 atoms in the conventional cell
Cell: a = 7.213 Å, c = 17.638 Å
Cs ×4 at 0.3333 0.6667 0.4244; neighbours 12 Cl at 3.56–3.78 Å
Cs ×2 at 0.0000 0.0000 0.7500; neighbours 12 Cl at 3.54–3.61 Å
Ti ×4 at 0.6667 0.3333 0.1622; neighbours 6 Cl at 2.35–2.51 Å
Cl ×6 at 0.5090 0.0180 0.2500; neighbours 2 Ti at 2.51 Å, 4 Cs at 3.61–3.78 Å
Cl ×12 at 0.3480 0.1740 0.4083; neighbours 1 Ti at 2.35 Å, 4 Cs at 3.54–3.62 Å
Volume 397.2 Å³ per formula unit, formation energy -2.166 eV/atom
Same arrangement of atoms: Cs3Fe2Cl9, Rb3V2Br9, Cs3Sc2Br9, Rb3Sc2Br9

### CsTi2Cl7
Space group P2_1/m (No. 11), 20 atoms in the conventional cell
Cell: a = 6.243 Å, b = 11.599 Å, c = 7.179 Å, β = 91.19 °
Cs ×2 at 0.5594 0.7500 0.3617; neighbours 12 Cl at 3.53–3.71 Å
Ti ×4 at 0.9059 0.8897 0.8547; neighbours 6 Cl at 2.25–2.50 Å
Cl ×2 at 0.0550 0.7500 0.0897; neighbours 2 Ti at 2.50 Å, 2 Cs at 3.67–3.69 Å
Cl ×2 at 0.0645 0.7500 0.6381; neighbours 2 Ti at 2.47 Å, 2 Cs at 3.69–3.71 Å
Cl ×2 at 0.6073 0.7500 0.8652; neighbours 2 Ti at 2.47 Å, 2 Cs at 3.58–3.62 Å
Cl ×4 at 0.7650 0.0004 0.1122; neighbours 2 Ti at 2.43 Å, 1 Cs at 3.66 Å
Cl ×4 at 0.7507 0.9953 0.6260; neighbours 1 Ti at 2.25 Å, 2 Cs at 3.53–3.61 Å
Volume 259.8 Å³ per formula unit, formation energy -2.021 eV/atom

### CsTlCl3
Space group P4mm (No. 99), 5 atoms in the conventional cell
Cell: a = 5.411 Å, c = 5.410 Å
Cs ×1 at 0.5000 0.5000 0.9897; neighbours 12 Cl at 3.82–3.84 Å
Tl ×1 at 0.0000 0.0000 0.4871; neighbours 6 Cl at 2.70 Å
Cl ×2 at 0.0000 0.5000 0.4868; neighbours 2 Tl at 2.71 Å, 4 Cs at 3.82–3.84 Å
Cl ×1 at 0.0000 0.0000 0.9870; neighbours 2 Tl at 2.70 Å, 4 Cs at 3.83 Å
Volume 158.4 Å³ per formula unit, formation energy -1.463 eV/atom
Same arrangement of atoms: CsTlBr3, SrZrO3, RbCaCl3, KAgBr3

## Crystal structures (±0.7 kcal/mol per atom)

Cs3TlCl6
Space group Fm-3m (No. 225), 40 atoms in the conventional cell
Cell: a = 11.402 Å
Cs ×8 at 0.7500 0.2500 0.2500; neighbours 12 Cl at 4.04 Å
Cs ×4 at 0.5000 0.5000 0.5000; neighbours 6 Cl at 3.15 Å
Tl ×4 at 0.5000 0.0000 0.5000; neighbours 6 Cl at 2.55 Å
Cl ×24 at 0.2233 0.5000 0.5000; neighbours 1 Tl at 2.55 Å, 5 Cs at 3.15–4.04 Å
Volume 370.6 Å³ per formula unit, formation energy -397 kcal/mol

---

Cs2TlCl5
Space group Pnma (No. 62), 32 atoms in the conventional cell
Cell: a = 9.182 Å, b = 7.378 Å, c = 14.769 Å
Cs ×4 at 0.4665 0.7500 0.2977; neighbours 10 Cl at 3.49–3.69 Å
Cs ×4 at 0.3222 0.2500 0.0789; neighbours 11 Cl at 3.50–4.24 Å
Tl ×4 at 0.3090 0.2500 0.4294; neighbours 6 Cl at 2.47–2.75 Å
Cl ×4 at 0.5000 0.5000 0.5000; neighbours 2 Tl at 2.75 Å, 4 Cs at 3.52–3.68 Å
Cl ×8 at 0.1532 0.9919 0.3757; neighbours 1 Tl at 2.51 Å, 4 Cs at 3.50–3.65 Å
Cl ×4 at 0.2007 0.2500 0.5854; neighbours 1 Tl at 2.51 Å, 5 Cs at 3.49–4.24 Å
Cl ×4 at 0.4752 0.2500 0.2979; neighbours 1 Tl at 2.47 Å, 4 Cs at 3.53–3.69 Å
Volume 250.1 Å³ per formula unit, formation energy -307 kcal/mol

---

CsTlCl3
Space group Cm (No. 8), 10 atoms in the conventional cell
Cell: a = 7.655 Å, b = 7.649 Å, c = 5.409 Å, β = 90.02 °
Cs ×2 at 0.5004 0.5000 0.0100; neighbours 12 Cl at 3.81–3.84 Å
Tl ×2 at 0.9998 0.5000 0.5124; neighbours 6 Cl at 2.70 Å
Cl ×4 at 0.2502 0.7498 0.5127; neighbours 2 Tl at 2.70 Å, 4 Cs at 3.81–3.84 Å
Cl ×2 at 0.9986 0.5000 0.0125; neighbours 2 Tl at 2.70 Å, 4 Cs at 3.81–3.84 Å
Volume 158.4 Å³ per formula unit, formation energy -169 kcal/mol